Reactions of solids, 0 K (calculated, from a machine-learned potential)

Li3N + LaBr3 -> 3 LiBr + LaN
Formation energies (kcal/mol): Li3N -40.1; LaBr3 -211.5; LiBr -82.4; LaN -65.1.
ΔE = 3×(-82.4) + 1×(-65.1) − 1×(-40.1) − 1×(-211.5) ≈ -61 ± 6 kcal/mol

2 Lu2Te3 + 3 ZrS2 -> 2 Lu2S3 + 3 ZrTe2
Formation energies (kcal/mol): Lu2Te3 -181.9; ZrS2 -120.6; Lu2S3 -269.6; ZrTe2 -71.0.
ΔE = 2×(-269.6) + 3×(-71.0) − 2×(-181.9) − 3×(-120.6) ≈ -27 ± 13 kcal/mol

Rb2Te + BaBr2 -> 2 RbBr + BaTe
Formation energies (kcal/mol): Rb2Te -81; BaBr2 -179; RbBr -93; BaTe -97.
ΔE = 2×(-93) + 1×(-97) − 1×(-81) − 1×(-179) = -23 ± 4 kcal/mol